# Crystal structures (calculated, ±1.2 kcal/mol per atom)

Ba3Sr2Ca4Mg3Si6O24
Space group P3 (No. 143), 42 atoms in the conventional cell
Cell: a = 5.424 Å, c = 20.553 Å
Ba ×1; neighbours 12 O at 2.77–3.13 Å
Ba ×1; neighbours 12 O at 2.77–3.13 Å
Ba ×1; neighbours 12 O at 2.76–3.13 Å
Sr ×1; neighbours 10 O at 2.35–2.84 Å
Sr ×1; neighbours 10 O at 2.35–2.84 Å
Ca ×1; neighbours 10 O at 2.24–3.04 Å
Ca ×1; neighbours 10 O at 2.28–3.05 Å
Ca ×1; neighbours 10 O at 2.28–3.01 Å
Ca ×1; neighbours 10 O at 2.25–3.00 Å
Mg ×1; neighbours 6 O at 2.07 Å
Mg ×1; neighbours 6 O at 2.05–2.08 Å
Mg ×1; neighbours 6 O at 2.06–2.08 Å
Si ×1; neighbours 4 O at 1.59–1.64 Å
Si ×1; neighbours 4 O at 1.59–1.64 Å
Si ×1; neighbours 4 O at 1.59–1.64 Å
Si ×1; neighbours 4 O at 1.60–1.64 Å
Si ×1; neighbours 4 O at 1.60–1.64 Å
Si ×1; neighbours 4 O at 1.60–1.64 Å
O ×1; neighbours 1 Si at 1.59 Å, 1 Sr at 2.35 Å, 3 Ba at 3.13 Å
O ×1; neighbours 1 Si at 1.59 Å, 1 Sr at 2.35 Å, 3 Ba at 3.13 Å
O ×1; neighbours 1 Si at 1.59 Å, 1 Ca at 2.24 Å, 3 Ba at 3.13 Å
O ×1; neighbours 1 Si at 1.60 Å, 1 Ca at 2.28 Å, 3 Ba at 3.13 Å
O ×1; neighbours 1 Si at 1.60 Å, 1 Ca at 2.28 Å, 3 Ba at 3.13 Å
O ×1; neighbours 1 Si at 1.60 Å, 1 Ca at 2.25 Å, 3 Ba at 3.13 Å
O ×3; neighbours 1 Si at 1.64 Å, 1 Mg at 2.07 Å, 3 Ca at 2.38–3.05 Å, 1 Ba at 2.81 Å
O ×3; neighbours 1 Si at 1.64 Å, 1 Mg at 2.08 Å, 2 Ca at 2.42–3.01 Å, 1 Sr at 2.76 Å, 1 Ba at 2.79 Å
O ×3; neighbours 1 Si at 1.64 Å, 1 Mg at 2.08 Å, 2 Ca at 2.43–3.00 Å, 1 Sr at 2.75 Å, 1 Ba at 2.76 Å
O ×3; neighbours 1 Si at 1.64 Å, 1 Mg at 2.05 Å, 2 Sr at 2.59–2.84 Å, 1 Ba at 2.77 Å, 1 Ca at 2.78 Å
O ×3; neighbours 1 Si at 1.64 Å, 1 Mg at 2.06 Å, 2 Sr at 2.59–2.84 Å, 1 Ca at 2.75 Å, 1 Ba at 2.77 Å
O ×3; neighbours 1 Si at 1.64 Å, 1 Mg at 2.07 Å, 3 Ca at 2.39–3.04 Å, 1 Ba at 2.77 Å
Volume 523.6 Å³ per formula unit, formation energy -3290 kcal/mol

---

MgLa
Space group Cm (No. 8), 12 atoms in the conventional cell
Cell: a = 13.110 Å, b = 3.834 Å, c = 7.628 Å, β = 106.99 °
La ×2; neighbours 6 Mg at 3.35–3.86 Å, 7 La at 3.57–3.83 Å
La ×2; neighbours 7 Mg at 3.51–4.21 Å, 7 La at 3.70–3.94 Å
La ×2; neighbours 8 Mg at 3.38–4.06 Å, 6 La at 3.57–3.94 Å
Mg ×2; neighbours 3 Mg at 3.08–3.31 Å, 7 La at 3.35–4.21 Å
Mg ×2; neighbours 4 Mg at 3.08–3.15 Å, 7 La at 3.48–4.06 Å
Mg ×2; neighbours 3 Mg at 3.15–3.31 Å, 7 La at 3.39–4.06 Å
Volume 61.1 Å³ per formula unit, formation energy -3 kcal/mol